## Relaxed crystal structures (calculated, from a machine-learned potential, ±0.05 eV per atom)

### YbPdIn
Space group P-62m (No. 189), 9 atoms in the conventional cell
Cell: a = 7.495 Å, c = 3.963 Å
Yb ×3 at 0.0000 0.5919 0.5000; neighbours 5 Pd at 3.01–3.06 Å, 6 In at 3.20–3.33 Å, 6 Yb at 3.93–3.96 Å
In ×3 at 0.0000 0.2561 0.0000; neighbours 4 Pd at 2.76–2.83 Å, 6 Yb at 3.20–3.33 Å, 2 In at 3.32 Å
Pd ×1 at 0.0000 0.0000 0.5000; neighbours 6 In at 2.76 Å, 3 Yb at 3.06 Å
Pd ×2 at 0.6667 0.3333 0.0000; neighbours 3 In at 2.83 Å, 6 Yb at 3.01 Å
Volume 64.3 Å³ per formula unit, formation energy -2.38 eV per formula unit
Same arrangement of atoms: TbNiIn, ZrOsGe, YAuCd, SmRhSn

### YbPdIn2
Space group Cmcm (No. 63), 16 atoms in the conventional cell
Cell: a = 4.399 Å, b = 10.334 Å, c = 7.672 Å
Yb ×4 at 0.5000 0.4328 0.7500; neighbours 3 Pd at 2.93–3.13 Å, 10 In at 3.29–3.44 Å, 4 Yb at 4.08–4.40 Å
In ×8 at 0.0000 0.3574 0.0523; neighbours 3 Pd at 2.74–2.78 Å, 4 In at 3.03–3.23 Å, 5 Yb at 3.29–3.44 Å
Pd ×4 at 0.5000 0.2833 0.2500; neighbours 6 In at 2.74–2.78 Å, 3 Yb at 2.93–3.13 Å
Volume 87.2 Å³ per formula unit, formation energy -2.95 eV per formula unit

### YbPd2In
Space group Fm-3m (No. 225), 16 atoms in the conventional cell
Cell: a = 6.631 Å
Yb ×4 at 0.5000 0.0000 0.0000; neighbours 8 Pd at 2.87 Å, 6 In at 3.32 Å
In ×4 at 0.0000 0.0000 0.0000; neighbours 8 Pd at 2.87 Å, 6 Yb at 3.32 Å
Pd ×8 at 0.7500 0.7500 0.7500; neighbours 4 In at 2.87 Å, 4 Yb at 2.87 Å, 6 Pd at 3.32 Å
Volume 72.9 Å³ per formula unit, formation energy -3.18 eV per formula unit
Same arrangement of atoms: CaRh2Sn, LiRh2P, MgRh2Sb, MgLu2Ru